# Relaxed crystal structures (calculated, ±5 kJ/mol per atom)

### Hf2Co7
Space group Fmmm (No. 69), 36 atoms in the conventional cell
Cell: a = 4.567 Å, b = 8.429 Å, c = 12.006 Å
Hf ×8; neighbours 14 Co at 2.70–2.89 Å, 3 Hf at 3.22–3.60 Å
Co ×8; neighbours 8 Co at 2.28–2.48 Å, 4 Hf at 2.89 Å
Co ×16; neighbours 9 Co at 2.32–2.93 Å, 4 Hf at 2.70–2.86 Å
Co ×4; neighbours 8 Co at 2.40–2.51 Å, 4 Hf at 2.79 Å
Volume 115.5 Å³ per formula unit, formation energy -228 kJ/mol

---

### BaH2O2
Space group P2_1/c (No. 14), 100 atoms in the conventional cell
Cell: a = 16.330 Å, b = 7.029 Å, c = 10.744 Å, β = 91.19 °
Ba ×4; neighbours 9 O at 2.71–3.28 Å
Ba ×4; neighbours 8 O at 2.61–3.39 Å
Ba ×4; neighbours 8 O at 2.60–3.30 Å
Ba ×4; neighbours 9 O at 2.62–3.13 Å
Ba ×4; neighbours 9 O at 2.60–3.14 Å
H ×4; neighbours 1 O at 0.96 Å
H ×4; neighbours 1 O at 0.97 Å
H ×4; neighbours 1 O at 0.96 Å
H ×4; neighbours 1 O at 0.96 Å
H ×4; neighbours 1 O at 0.97 Å
H ×4; neighbours 1 O at 0.97 Å
H ×4; neighbours 1 O at 0.97 Å
H ×4; neighbours 1 O at 0.97 Å
H ×4; neighbours 1 O at 0.97 Å
H ×4; neighbours 1 O at 0.97 Å
O ×4; neighbours 1 H at 0.96 Å, 4 Ba at 2.63–3.28 Å
O ×4; neighbours 1 H at 0.97 Å, 3 Ba at 2.87–3.05 Å
O ×4; neighbours 1 H at 0.96 Å, 4 Ba at 2.69–3.06 Å
O ×4; neighbours 1 H at 0.96 Å, 4 Ba at 2.66–3.14 Å
O ×4; neighbours 1 H at 0.97 Å, 4 Ba at 2.65–2.92 Å
O ×4; neighbours 1 H at 0.97 Å, 4 Ba at 2.69–3.00 Å
O ×4; neighbours 1 H at 0.97 Å, 5 Ba at 2.62–3.39 Å
O ×4; neighbours 1 H at 0.97 Å, 5 Ba at 2.60–3.30 Å
O ×4; neighbours 1 H at 0.97 Å, 5 Ba at 2.61–3.13 Å
O ×4; neighbours 1 H at 0.97 Å, 5 Ba at 2.60–3.08 Å
Volume 61.6 Å³ per formula unit, formation energy -967 kJ/mol

---

### SmCoGa
Space group Cmcm (No. 63), 12 atoms in the conventional cell
Cell: a = 3.528 Å, b = 10.988 Å, c = 5.730 Å
Sm ×4; neighbours 5 Ga at 2.99–3.06 Å, 6 Co at 3.02–3.79 Å, 8 Sm at 3.53–4.89 Å
Ga ×4; neighbours 4 Co at 2.49 Å, 5 Sm at 2.99–3.06 Å
Co ×4; neighbours 4 Ga at 2.49 Å, 2 Co at 2.87 Å, 6 Sm at 3.02–3.79 Å
Volume 55.5 Å³ per formula unit, formation energy -127 kJ/mol

---

### Cr3C8N6Cl12
Space group Pc (No. 7), 58 atoms in the conventional cell
Cell: a = 6.680 Å, b = 10.163 Å, c = 19.337 Å, β = 109.69 °
Cr ×2; neighbours 6 Cl at 2.28–2.41 Å
Cr ×2; neighbours 5 Cl at 2.25–2.61 Å
Cr ×2; neighbours 6 Cl at 2.19–2.68 Å
C ×2; neighbours 1 N at 1.33 Å, 2 Cl at 1.71 Å
C ×2; neighbours 1 N at 1.33 Å, 2 Cl at 1.69–1.72 Å
C ×2; neighbours 1 N at 1.19 Å
C ×2; neighbours 1 N at 1.19 Å
C ×2; neighbours 1 C at 1.20 Å, 1 N at 1.31 Å
C ×2; neighbours 1 C at 1.20 Å, 1 N at 1.31 Å
C ×2; neighbours 1 N at 1.18 Å
C ×2; neighbours 1 N at 1.18 Å
N ×2; neighbours 2 C at 1.19–1.33 Å
N ×2; neighbours 2 C at 1.19–1.33 Å
N ×2; neighbours 2 C at 1.18–1.31 Å
N ×2; neighbours 2 C at 1.18–1.31 Å
N ×2
N ×2
Cl ×2; neighbours 1 C at 1.69 Å
Cl ×2; neighbours 1 C at 1.72 Å, 1 Cr at 2.64 Å
Cl ×2; neighbours 1 C at 1.71 Å, 1 Cr at 2.68 Å
Cl ×2; neighbours 1 C at 1.72 Å, 1 Cr at 2.61 Å
Cl ×2; neighbours 2 Cr at 2.33–2.40 Å
Cl ×2; neighbours 2 Cr at 2.33–2.37 Å
Cl ×2; neighbours 2 Cr at 2.30–2.39 Å
Cl ×2; neighbours 2 Cr at 2.27–2.41 Å
Cl ×2; neighbours 2 Cr at 2.26–2.39 Å
Cl ×2; neighbours 2 Cr at 2.28–2.55 Å
Cl ×2; neighbours 1 Cr at 2.25 Å
Cl ×2; neighbours 1 Cr at 2.19 Å
Volume 617.9 Å³ per formula unit, formation energy 1027 kJ/mol

---

### GdSbS
Space group P4/nmm (No. 129), 6 atoms in the conventional cell
Cell: a = 4.049 Å, c = 8.606 Å
Gd ×2; neighbours 5 S at 2.77–2.92 Å, 4 Sb at 3.32 Å
Sb ×2; neighbours 4 Sb at 2.86 Å, 4 Gd at 3.32 Å
S ×2; neighbours 5 Gd at 2.77–2.92 Å
Volume 70.5 Å³ per formula unit, formation energy -478 kJ/mol

---

### Li3MnP2
Space group P4_2/nmc (No. 137), 12 atoms in the conventional cell
Cell: a = 4.084 Å, c = 11.539 Å
Li ×4; neighbours 4 P at 2.52–2.59 Å, 5 Li at 2.82–2.89 Å, 1 Mn at 2.94 Å
Li ×2; neighbours 4 P at 2.45 Å, 2 Li at 2.82 Å, 4 Mn at 2.89 Å
Mn ×2; neighbours 4 P at 2.45 Å, 6 Li at 2.89–2.94 Å
P ×4; neighbours 6 Li at 2.45–2.59 Å, 2 Mn at 2.45 Å
Volume 96.2 Å³ per formula unit, formation energy -363 kJ/mol

---

### CoTlAs2
Space group Cm (No. 8), 8 atoms in the conventional cell
Cell: a = 7.826 Å, b = 3.401 Å, c = 6.490 Å, β = 112.59 °
Tl ×2; neighbours 6 As at 2.90–3.27 Å, 2 Co at 2.99 Å, 2 Tl at 3.40 Å
Co ×2; neighbours 5 As at 2.30–2.36 Å, 2 Tl at 2.99 Å, 2 Co at 3.40 Å
As ×2; neighbours 2 Co at 2.34 Å, 1 As at 2.55 Å, 3 Tl at 2.90–3.17 Å
As ×2; neighbours 3 Co at 2.30–2.36 Å, 1 As at 2.55 Å, 3 Tl at 3.03–3.27 Å
Volume 79.7 Å³ per formula unit, formation energy 24 kJ/mol

---

### Li9Co7O16
Space group P-1 (No. 2), 32 atoms in the conventional cell
Cell: a = 5.603 Å, b = 6.307 Å, c = 7.438 Å, α = 85.96 °, β = 79.15 °, γ = 77.16 °
Li ×2; neighbours 6 O at 1.98–2.10 Å
Li ×2; neighbours 6 O at 2.00–2.13 Å
Li ×2; neighbours 6 O at 2.06–2.13 Å
Li ×2; neighbours 6 O at 2.04–2.13 Å
Li ×1; neighbours 6 O at 2.00–2.02 Å
Co ×2; neighbours 6 O at 1.87–1.93 Å
Co ×1; neighbours 6 O at 1.87–1.91 Å
Co ×2; neighbours 6 O at 1.88–1.93 Å
Co ×2; neighbours 6 O at 1.90–1.92 Å
O ×2; neighbours 3 Co at 1.90–1.93 Å, 3 Li at 2.07–2.13 Å
O ×2; neighbours 3 Co at 1.91 Å, 3 Li at 2.07–2.13 Å
O ×2; neighbours 3 Co at 1.91 Å, 3 Li at 2.06–2.13 Å
O ×2; neighbours 3 Co at 1.90–1.92 Å, 3 Li at 2.09–2.13 Å
O ×2; neighbours 2 Co at 1.87 Å, 4 Li at 1.98–2.07 Å
O ×2; neighbours 3 Co at 1.91–1.93 Å, 3 Li at 2.07 Å
O ×2; neighbours 2 Co at 1.87 Å, 4 Li at 2.00–2.05 Å
O ×2; neighbours 2 Co at 1.88 Å, 4 Li at 1.98–2.07 Å
Volume 251.6 Å³ per formula unit, formation energy -5393 kJ/mol